Mixtures of solids and their lowest-energy products at 0 K (calculated)

MoF6 + 3 Zn → Mo + 3 ZnF2
Formation energies (kJ/mol): MoF6 −1624.7; Zn 0.0; Mo 0.0; ZnF2 −772.5.
ΔE = 1×(0.0) + 3×(−772.5) − 1×(−1624.7) − 3×(0.0) ≈ −693 ± 19 kJ/mol

HgBr2 + PBr5: no products of lower energy found

Ce2Se3 + Tm2Se3: no products of lower energy found

PbF4 + 4 Rb → Pb + 4 RbF
Formation energies (kJ/mol): PbF4 −902.0; Rb 0.0; Pb 0.0; RbF −557.6.
ΔE = 1×(0.0) + 4×(−557.6) − 1×(−902.0) − 4×(0.0) ≈ −1328 ± 17 kJ/mol

Li2Se + CdSe: no products of lower energy found

3 CdBr2 + 2 Dy → 3 Cd + 2 DyBr3
Formation energies (kJ/mol): CdBr2 −305.3; Dy 0.0; Cd 0.0; DyBr3 −786.6.
ΔE = 3×(0.0) + 2×(−786.6) − 3×(−305.3) − 2×(0.0) ≈ −657 ± 20 kJ/mol


TcBr4 + BiBr3: no products of lower energy found
Al2Se3 + 2 K2Se → K3AlSe3 + KAlSe2   -54 ± 8 kcal/mol


Li2Se + K2Se → 2 KLiSe   −7 ± 4 kcal/mol
Dy2O3 + Mn: no products of lower energy found


SrBr2 + Tb: no products of lower energy found

3 BeI2 + 2 Ce ⟶ 3 Be + 2 CeI3
Formation energies (kcal/mol): BeI2 −50.2; Ce 0.0; Be 0.0; CeI3 −157.0.
ΔE = 3×(0.0) + 2×(−157.0) − 3×(−50.2) − 2×(0.0) ≈ −163 ± 5 kcal/mol